Relaxed crystal structure (computed, machine-learned potential, ±0.03 eV per atom)

### Mg3Ti2O7
Space group Cmc2_1 (No. 36), 48 atoms in the conventional cell
Cell: a = 17.673 Å, b = 5.114 Å, c = 5.299 Å
Mg ×4 at 0.0000 0.2588 0.7042; neighbours 4 O at 2.01–2.16 Å
Mg ×8 at 0.1947 0.2432 0.8205; neighbours 6 O at 1.99–2.32 Å
Ti ×8 at 0.3940 0.2581 0.7634; neighbours 6 O at 1.88–2.05 Å
O ×8 at 0.2061 0.8717 0.6946; neighbours 1 Ti at 1.90 Å, 3 Mg at 1.99–2.08 Å
O ×8 at 0.1322 0.5631 0.0518; neighbours 2 Ti at 1.88–2.04 Å, 2 Mg at 2.06–2.32 Å
O ×8 at 0.0797 0.0775 0.9225; neighbours 2 Ti at 1.90–2.05 Å, 2 Mg at 2.05–2.27 Å
O ×4 at 0.0000 0.6358 0.8104; neighbours 2 Ti at 1.99 Å, 2 Mg at 2.01–2.16 Å
Volume 119.7 Å³ per formula unit, formation energy -38.04 eV per formula unit